EAu2Sn (Fm-3m), E = Eu, Tb, Dy and Ho (computed, ±0.05 eV/atom)

| compound | a (Å) | volume per formula unit (Å³) | E–Au distance (Å) | formation energy from the elements (eV/atom) |
| --- | --- | --- | --- | --- |
| EuAu2Sn | 7.051 | 87.6 | 3.05 | -0.527 |
| TbAu2Sn | 6.926 | 83.1 | 3.00 | -0.678 |
| DyAu2Sn | 6.909 | 82.5 | 2.99 | -0.683 |
| HoAu2Sn | 6.891 | 81.8 | 2.98 | -0.681 |

QAuCd (P-62m), Q = Pr, Nd, Sm, Tb, Dy, Ho, Er and Tm

compound: PrAuCd, NdAuCd, SmAuCd, TbAuCd, DyAuCd, HoAuCd, ErAuCd, TmAuCd
a (Å): 7.758, 7.752, 7.696, 7.681, 7.688, 7.690, 7.665, 7.669
c (Å): 4.058, 4.016, 4.006, 3.896, 3.857, 3.818, 3.814, 3.788
volume per formula unit (Å³): 70.5, 69.7, 68.5, 66.3, 65.8, 65.2, 64.7, 64.3
energy of formation (eV/atom): -0.665, -0.668, -0.673, -0.674, -0.680, -0.682, -0.678, -0.671

RB12 (Fm-3m), R = Ti, Zr and Hf (±5 kJ/mol per atom)

compound  a (Å)  volume per formula unit (Å³)  R–B distance (Å)  formation energy from the elements (kJ/mol)
TiB12     7.333  98.6                          2.72              -92
ZrB12     7.377  100.4                         2.74              -267
HfB12     7.361  99.7                          2.73              -236

ZB3O6 (Pnma), Z = Gd, Tb, Dy and Ho (±3 kJ/mol per atom)

| compound | a (Å) | b (Å) | c (Å) | volume per formula unit (Å³) | Z–O distance (Å) | formation energy from the elements (kJ/mol) |
| --- | --- | --- | --- | --- | --- | --- |
| GdB3O6 | 15.968 | 7.402 | 12.266 | 90.6 | 2.29 | -2995 |
| TbB3O6 | 15.910 | 7.385 | 12.230 | 89.8 | 2.27 | -3003 |
| DyB3O6 | 15.864 | 7.376 | 12.200 | 89.2 | 2.25 | -3010 |
| HoB3O6 | 15.830 | 7.362 | 12.162 | 88.6 | 2.25 | -3014 |